Relaxed crystal structure (computed, from a machine-learned potential, ±0.7 kcal/mol per atom)

### Na3InSn3P6O24
Space group P1 (No. 1), 111 atoms in the conventional cell
Cell: a = 8.658 Å, b = 8.690 Å, c = 22.145 Å, α = 90.02 °, β = 90.04 °, γ = 119.86 °
Na: neighbours 6 to 9 O at 2.29–3.04 Å
In: neighbours 6 O at 2.03–2.21 Å
Sn: neighbours 6 O at 1.98–2.06 Å
P: neighbours 4 O at 1.50–1.56 Å
O: neighbours 1 P at 1.50–1.56 Å, 0 to 1 In at 2.03–2.21 Å, 0 to 2 Na at 2.29–3.04 Å, 0 to 1 Sn at 1.98–2.06 Å
Volume 481.7 Å³ per formula unit, formation energy −2050 kcal/mol

Relaxed crystal structures (±3 kJ/mol per atom)

Na5In3TiP6O24
Space group P1 (No. 1), 117 atoms in the conventional cell
Cell: a = 8.844 Å, b = 8.848 Å, c = 21.816 Å, α = 89.90 °, β = 89.76 °, γ = 60.07 °
Na: neighbours 6 to 8 O at 2.30–3.03 Å
Ti: neighbours 6 O at 1.84–2.03 Å
In: neighbours 6 O at 2.01–2.22 Å
P: neighbours 4 O at 1.50–1.57 Å
O: neighbours 1 P at 1.50–1.57 Å, 0 to 1 In at 2.01–2.22 Å, 0 to 3 Na at 2.30–3.03 Å, 0 to 1 Ti at 1.84–2.03 Å
Volume 493.1 Å³ per formula unit, formation energy -9506 kJ/mol

Na3InTi3P6O24
Space group P1 (No. 1), 111 atoms in the conventional cell
Cell: a = 8.563 Å, b = 8.607 Å, c = 21.740 Å, α = 90.07 °, β = 90.06 °, γ = 119.81 °
Na: neighbours 6 to 8 O at 2.26–2.89 Å
Ti: neighbours 6 O at 1.86–2.06 Å
In: neighbours 6 O at 2.03–2.19 Å
P: neighbours 4 O at 1.50–1.56 Å
O: neighbours 1 P at 1.50–1.56 Å, 0 to 1 In at 2.03–2.19 Å, 0 to 2 Na at 2.26–2.89 Å, 0 to 1 Ti at 1.86–2.06 Å
Volume 463.4 Å³ per formula unit, formation energy -9707 kJ/mol